Relaxed crystal structures (computed, from a machine-learned potential, ±3 kJ/mol per atom)

Pb4B2O7
Space group Aea2 (No. 41), 104 atoms in the conventional cell
Cell: a = 15.320 Å, b = 10.781 Å, c = 9.899 Å
B ×8 at 0.2437 0.6232 0.0126; neighbours 3 O at 1.38 Å
B ×8 at 0.9906 0.6128 0.0160; neighbours 3 O at 1.36–1.40 Å
Pb ×8 at 0.1171 0.5492 0.7722; neighbours 6 O at 2.27–3.02 Å
Pb ×8 at 0.1222 0.6961 0.2789; neighbours 5 O at 2.29–2.55 Å
Pb ×8 at 0.3009 0.8730 0.1088; neighbours 6 O at 2.24–3.03 Å
Pb ×8 at 0.0818 0.8764 0.9686; neighbours 3 O at 2.19–2.27 Å
O ×8 at 0.2403 0.6207 0.1518; neighbours 1 B at 1.38 Å, 4 Pb at 2.35–2.91 Å
O ×8 at 0.1591 0.3731 0.6642; neighbours 4 Pb at 2.24–2.29 Å
O ×8 at 0.0554 0.3823 0.8986; neighbours 1 B at 1.36 Å, 4 Pb at 2.39–3.03 Å
O ×8 at 0.2598 0.7331 0.9456; neighbours 1 B at 1.38 Å, 2 Pb at 2.30–2.48 Å
O ×8 at 0.2672 0.5130 0.4433; neighbours 1 B at 1.38 Å, 2 Pb at 2.29–2.48 Å
O ×4 at 0.0000 0.5000 0.5902; neighbours 4 Pb at 2.19–2.60 Å
O ×8 at 0.0276 0.7135 0.0757; neighbours 1 B at 1.36 Å, 2 Pb at 2.21–2.49 Å
O ×4 at 0.0000 0.5000 0.0847; neighbours 2 B at 1.40 Å
Volume 204.4 Å³ per formula unit, formation energy -2207 kJ/mol

---

Pb6B10O21
Space group P-1 (No. 2), 37 atoms in the conventional cell
Cell: a = 6.803 Å, b = 6.946 Å, c = 11.060 Å, α = 82.64 °, β = 78.53 °, γ = 61.11 °
B ×2 at 0.2186 0.8666 0.9461; neighbours 3 O at 1.36–1.37 Å
B ×2 at 0.5252 0.6726 0.5719; neighbours 3 O at 1.34–1.40 Å
B ×2 at 0.7240 0.1710 0.7591; neighbours 3 O at 1.36–1.40 Å
B ×2 at 0.8324 0.4641 0.7020; neighbours 4 O at 1.45–1.51 Å
B ×2 at 0.4443 0.5652 0.7963; neighbours 4 O at 1.44–1.51 Å
Pb ×2 at 0.7573 0.7336 0.9389; neighbours 5 O at 2.27–3.01 Å
Pb ×2 at 0.0295 0.7630 0.5906; neighbours 6 O at 2.22–2.93 Å
Pb ×2 at 0.3431 0.1422 0.6981; neighbours 6 O at 2.27–2.94 Å
O ×2 at 0.7687 0.9568 0.7631; neighbours 1 B at 1.36 Å, 3 Pb at 2.34–2.75 Å
O ×2 at 0.8876 0.2296 0.7061; neighbours 2 B at 1.37–1.48 Å, 1 Pb at 2.84 Å
O ×2 at 0.9666 0.5200 0.2892; neighbours 1 B at 1.45 Å, 3 Pb at 2.22–3.01 Å
O ×2 at 0.2463 0.4274 0.4187; neighbours 2 B at 1.38–1.51 Å, 2 Pb at 2.79–2.82 Å
O ×2 at 0.5558 0.2176 0.5311; neighbours 1 B at 1.34 Å, 2 Pb at 2.28–2.93 Å
O ×2 at 0.6304 0.3356 0.3266; neighbours 2 B at 1.40–1.51 Å, 1 Pb at 2.41 Å
O ×2 at 0.3510 0.4247 0.1991; neighbours 2 B at 1.44 Å, 1 Pb at 2.40 Å
O ×2 at 0.7396 0.3207 0.1068; neighbours 2 B at 1.37–1.44 Å
O ×2 at 0.6244 0.0665 0.0527; neighbours 1 B at 1.36 Å, 3 Pb at 2.27–2.94 Å
O ×1 at 0.0000 0.0000 0.0000; neighbours 2 B at 1.37 Å
O ×2 at 0.5008 0.3268 0.8004; neighbours 2 B at 1.40–1.50 Å, 1 Pb at 2.50 Å
Volume 448.1 Å³ per formula unit, formation energy -8014 kJ/mol

---

Pb6B2SO12
Space group Pnma (No. 62), 84 atoms in the conventional cell
Cell: a = 6.458 Å, b = 11.548 Å, c = 17.805 Å
B ×8 at 0.9190 0.5050 0.7462; neighbours 3 O at 1.37–1.39 Å
Pb ×8 at 0.3612 0.4100 0.3982; neighbours 4 O at 2.16–2.68 Å
Pb ×4 at 0.5908 0.7500 0.8026; neighbours 8 O at 2.26–3.02 Å
Pb ×8 at 0.1675 0.4061 0.6045; neighbours 5 O at 2.18–2.98 Å
Pb ×4 at 0.7810 0.7500 0.2084; neighbours 6 O at 2.40–2.94 Å
S ×4 at 0.7967 0.7500 0.0101; neighbours 4 O at 1.47–1.50 Å
O ×8 at 0.6770 0.6448 0.0273; neighbours 1 S at 1.47 Å, 1 Pb at 2.68 Å
O ×8 at 0.5259 0.1025 0.2860; neighbours 1 B at 1.38 Å, 3 Pb at 2.27–3.02 Å
O ×8 at 0.5748 0.4894 0.1685; neighbours 1 B at 1.39 Å, 3 Pb at 2.28–3.01 Å
O ×8 at 0.6411 0.9057 0.2821; neighbours 1 B at 1.37 Å, 3 Pb at 2.37–2.94 Å
O ×4 at 0.4272 0.7500 0.1639; neighbours 4 Pb at 2.18–2.46 Å
O ×4 at 0.3489 0.7500 0.5720; neighbours 1 S at 1.50 Å, 3 Pb at 2.68–2.79 Å
O ×4 at 0.7838 0.7500 0.6365; neighbours 3 Pb at 2.16–2.26 Å
O ×4 at 0.0054 0.2500 0.9479; neighbours 1 S at 1.48 Å, 2 Pb at 2.98 Å
Volume 332.0 Å³ per formula unit, formation energy -3390 kJ/mol

---

Pb6WB2O12
Space group Cmcm (No. 63), 84 atoms in the conventional cell
Cell: a = 18.362 Å, b = 6.293 Å, c = 11.671 Å
B ×8 at 0.7536 0.5000 0.5000; neighbours 3 O at 1.37–1.39 Å
Pb ×8 at 0.7924 0.6981 0.2500; neighbours 7 O at 2.33–2.90 Å
Pb ×16 at 0.6051 0.7387 0.4080; neighbours 5 O at 2.17–2.86 Å
W ×4 at 0.0000 0.7289 0.2500; neighbours 4 O at 1.78 Å
O ×8 at 0.6473 0.8725 0.2500; neighbours 4 Pb at 2.17–2.88 Å
O ×16 at 0.7168 0.5603 0.4029; neighbours 1 B at 1.37 Å, 3 Pb at 2.34–2.90 Å
O ×8 at 0.9220 0.8997 0.2500; neighbours 1 W at 1.79 Å, 3 Pb at 2.70–2.86 Å
O ×8 at 0.5000 0.0663 0.1255; neighbours 1 W at 1.78 Å, 2 Pb at 2.85 Å
O ×8 at 0.8295 0.5000 0.5000; neighbours 1 B at 1.39 Å, 2 Pb at 2.30 Å
Volume 337.1 Å³ per formula unit, formation energy -3576 kJ/mol

---

Pr4B10O21
Space group P2_1/c (No. 14), 140 atoms in the conventional cell
Cell: a = 7.070 Å, b = 19.438 Å, c = 11.508 Å, β = 124.69 °
Pr ×4 at 0.5218 0.9170 0.6633; neighbours 11 O at 2.29–3.22 Å
Pr ×4 at 0.0724 0.7058 0.1759; neighbours 10 O at 2.40–2.77 Å
Pr ×4 at 0.0004 0.9192 0.1558; neighbours 12 O at 2.41–3.13 Å
Pr ×4 at 0.5334 0.7000 0.6609; neighbours 11 O at 2.42–3.34 Å
B ×4 at 0.9996 0.1878 0.0456; neighbours 4 O at 1.43–1.54 Å
B ×4 at 0.4815 0.3230 0.0454; neighbours 3 O at 1.35–1.40 Å
B ×4 at 0.0597 0.9229 0.8603; neighbours 4 O at 1.43–1.50 Å
B ×4 at 0.4695 0.5952 0.4436; neighbours 4 O at 1.44–1.50 Å
B ×4 at 0.9113 0.9789 0.6042; neighbours 4 O at 1.45–1.50 Å
B ×4 at 0.9392 0.2032 0.6194; neighbours 3 O at 1.34–1.39 Å
B ×4 at 0.6014 0.0239 0.8984; neighbours 4 O at 1.46–1.51 Å
B ×4 at 0.5597 0.5716 0.8667; neighbours 4 O at 1.45–1.53 Å
B ×4 at 0.5882 0.7924 0.8790; neighbours 4 O at 1.43–1.51 Å
B ×4 at 0.0400 0.4058 0.0550; neighbours 4 O at 1.44–1.51 Å
O ×4 at 0.5522 0.2704 0.1394; neighbours 2 B at 1.36–1.51 Å, 2 Pr at 2.59–2.75 Å
O ×4 at 0.0896 0.3749 0.6263; neighbours 2 B at 1.44–1.48 Å, 2 Pr at 2.55–3.06 Å
O ×4 at 0.1533 0.8225 0.1039; neighbours 1 B at 1.43 Å, 3 Pr at 2.41–2.59 Å
O ×4 at 0.5853 0.3872 0.0976; neighbours 2 B at 1.40–1.53 Å, 2 Pr at 2.71–2.75 Å
O ×4 at 0.1881 0.2353 0.0794; neighbours 2 B at 1.47 Å, 2 Pr at 2.68–2.77 Å
O ×4 at 0.9573 0.0715 0.4142; neighbours 2 B at 1.44 Å, 2 Pr at 2.77–2.98 Å
O ×4 at 0.0650 0.3118 0.2577; neighbours 1 B at 1.34 Å, 3 Pr at 2.44–2.57 Å
O ×4 at 0.3244 0.0178 0.5280; neighbours 2 B at 1.45–1.49 Å, 2 Pr at 2.40–3.22 Å
O ×4 at 0.4527 0.8158 0.7357; neighbours 1 B at 1.43 Å, 3 Pr at 2.29–2.59 Å
O ×4 at 0.8935 0.9604 0.7246; neighbours 2 B at 1.50 Å, 2 Pr at 2.45–2.60 Å
O ×4 at 0.8395 0.4740 0.5262; neighbours 2 B at 1.46 Å, 2 Pr at 2.43–3.08 Å
O ×4 at 0.3898 0.5420 0.7264; neighbours 2 B at 1.47–1.51 Å, 2 Pr at 2.50–2.65 Å
O ×4 at 0.5402 0.5722 0.5853; neighbours 2 B at 1.46–1.48 Å, 2 Pr at 2.64–2.88 Å
O ×4 at 0.3886 0.1592 0.0181; neighbours 2 B at 1.45–1.50 Å, 2 Pr at 2.54–2.76 Å
O ×4 at 0.0075 0.0483 0.6404; neighbours 2 B at 1.44–1.46 Å, 1 Pr at 2.46 Å
O ×4 at 0.5299 0.5481 0.3720; neighbours 2 B at 1.45 Å, 2 Pr at 2.46–3.13 Å
O ×4 at 0.1460 0.7302 0.4189; neighbours 2 B at 1.39–1.54 Å, 2 Pr at 2.58–2.63 Å
O ×4 at 0.7192 0.8811 0.3676; neighbours 2 B at 1.45–1.48 Å, 1 Pr at 2.51 Å
O ×4 at 0.6672 0.6874 0.0948; neighbours 1 B at 1.35 Å, 3 Pr at 2.48–2.66 Å
O ×4 at 0.1100 0.8432 0.4822; neighbours 2 B at 1.36–1.51 Å, 2 Pr at 2.57–2.82 Å
O ×4 at 0.2298 0.6142 0.3558; neighbours 2 B at 1.43 Å, 2 Pr at 2.46–3.34 Å
Volume 325.1 Å³ per formula unit, formation energy -10570 kJ/mol

---

PrB3O6
Space group C2/c (No. 15), 40 atoms in the conventional cell
Cell: a = 9.782 Å, b = 8.055 Å, c = 6.378 Å, β = 126.57 °
Pr ×4 at 0.0000 0.3031 0.7500; neighbours 10 O at 2.38–2.75 Å
B ×4 at 0.0000 0.2798 0.2500; neighbours 4 O at 1.44–1.48 Å
B ×8 at 0.7250 0.5672 0.5821; neighbours 3 O at 1.33–1.41 Å
O ×8 at 0.7002 0.4120 0.4968; neighbours 1 B at 1.33 Å, 2 Pr at 2.38–2.52 Å
O ×8 at 0.8942 0.6107 0.7875; neighbours 2 B at 1.41–1.48 Å, 2 Pr at 2.57–2.75 Å
O ×8 at 0.1022 0.8114 0.9924; neighbours 2 B at 1.38–1.44 Å, 1 Pr at 2.55 Å
Volume 100.9 Å³ per formula unit, formation energy -2969 kJ/mol


Isostructural EB3O6, E = La, Ce, Pr, Nd, Sm, Eu and Gd, C2/c (No. 15) (±0.03 eV per atom)

{"compound": "LaB3O6", "a (Å)": "9.883", "b (Å)": "8.131", "c (Å)": "6.472", "β (°)": "126.9", "E–O distance (Å)": "2.42", "formation energy (eV per formula unit)": "-30.96"}
{"compound": "CeB3O6", "a (Å)": "9.818", "b (Å)": "8.085", "c (Å)": "6.411", "β (°)": "126.7", "E–O distance (Å)": "2.39", "formation energy (eV per formula unit)": "-30.88"}
{"compound": "PrB3O6", "a (Å)": "9.782", "b (Å)": "8.055", "c (Å)": "6.378", "β (°)": "126.6", "E–O distance (Å)": "2.38", "formation energy (eV per formula unit)": "-30.77"}
{"compound": "NdB3O6", "a (Å)": "9.746", "b (Å)": "8.035", "c (Å)": "6.339", "β (°)": "126.4", "E–O distance (Å)": "2.36", "formation energy (eV per formula unit)": "-30.79"}
{"compound": "SmB3O6", "a (Å)": "9.690", "b (Å)": "7.998", "c (Å)": "6.280", "β (°)": "126.3", "E–O distance (Å)": "2.34", "formation energy (eV per formula unit)": "-30.74"}
{"compound": "EuB3O6", "a (Å)": "9.665", "b (Å)": "7.986", "c (Å)": "6.258", "β (°)": "126.2", "E–O distance (Å)": "2.33", "formation energy (eV per formula unit)": "-29.82"}
{"compound": "GdB3O6", "a (Å)": "9.634", "b (Å)": "7.975", "c (Å)": "6.221", "β (°)": "126.1", "E–O distance (Å)": "2.32", "formation energy (eV per formula unit)": "-30.73"}